## Mixtures of solids and their lowest-energy products at 0 K (computed)

CaBr2 + NaBr: no products of lower energy found

BeI2 + RhI3: no products of lower energy found

2 Bi2O3 + 3 Np ⟶ 4 Bi + 3 NpO2
Formation energies (eV): Bi2O3 -5.92; Np 0.00; Bi 0.00; NpO2 -11.03.
ΔE = 4×(0.00) + 3×(-11.03) − 2×(-5.92) − 3×(0.00) = -21.25 ± 0.3 eV

MnI2 + SmI3: no products of lower energy found

PuTe2 + 4 K ⟶ Pu + 2 K2Te
Formation energies (eV): PuTe2 -3.85; K 0.00; Pu 0.00; K2Te -3.56.
ΔE = 1×(0.00) + 2×(-3.56) − 1×(-3.85) − 4×(0.00) = -3.27 ± 0.3 eV

P3N5 + NdN: no products of lower energy found

3 As2O5 + 6 Np ⟶ 4 As + As2O3 + 6 NpO2
Formation energies (eV): As2O5 -9.459; Np 0.000; As 0.000; As2O3 -6.896; NpO2 -11.032.
ΔE = 4×(0.000) + 1×(-6.896) + 6×(-11.032) − 3×(-9.459) − 6×(0.000) ≈ -44.71 ± 0.5 eV

WO3 + 2 Al ⟶ W + Al2O3
Formation energies (eV): WO3 -8.82; Al 0.00; W 0.00; Al2O3 -17.46.
ΔE = 1×(0.00) + 1×(-17.46) − 1×(-8.82) − 2×(0.00) = -8.64 ± 0.12 eV